## Isostructural J3Te3Br, J = Al, Ga and In, Pnma (No. 62) (computed, machine-learned potential, ±0.7 kcal/mol per atom)

compound,a (Å),b (Å),c (Å),J–Br distance (Å),energy of formation (kcal/mol)
Al3Te3Br,10.907,4.058,19.201,2.28,-112
Ga3Te3Br,10.856,4.063,18.823,2.34,-92
In3Te3Br,11.316,4.281,19.360,2.52,-87